Relaxed crystal structures (calculated, from a machine-learned potential, ±1.2 kcal/mol per atom)

### PtH6N2ClO5
Space group P2_12_12_1 (No. 19), 120 atoms in the conventional cell
Cell: a = 7.152 Å, b = 12.620 Å, c = 13.883 Å
H ×4 at 0.9355 0.8183 0.1606
H ×4 at 0.1089 0.9013 0.1427
H ×4 at 0.1492 0.7885 0.1972
H ×4 at 0.9595 0.8939 0.9133
H ×4 at 0.1749 0.8805 0.8762
H ×4 at 0.1290 0.9520 0.9719
H ×4 at 0.2039 0.3417 0.0511
H ×4 at 0.9759 0.3475 0.0365
H ×4 at 0.0762 0.4145 0.1235
H ×4 at 0.1942 0.3827 0.8379
H ×4 at 0.0931 0.4868 0.7887
H ×4 at 0.9669 0.3979 0.8472
Pt ×4 at 0.1220 0.7472 0.0158
Pt ×4 at 0.1257 0.5227 0.9703
N ×4 at 0.0740 0.8231 0.1432
N ×4 at 0.0937 0.8840 0.9368
N ×4 at 0.0908 0.3910 0.0538
N ×4 at 0.0910 0.4375 0.8471
Cl ×4 at 0.9249 0.6022 0.3092
Cl ×4 at 0.9557 0.6545 0.6528
O ×4 at 0.1586 0.6141 0.0811
O ×4 at 0.1660 0.6565 0.9043
O ×4 at 0.8236 0.5539 0.3884
O ×4 at 0.0305 0.5216 0.2605
O ×4 at 0.7926 0.6508 0.2446
O ×4 at 0.0491 0.6826 0.3455
O ×4 at 0.0430 0.7254 0.5844
O ×4 at 0.9089 0.7119 0.7387
O ×4 at 0.0866 0.5706 0.6749
O ×4 at 0.7902 0.6090 0.6113
Volume 156.6 Å³ per formula unit, formation energy -100 kcal/mol

---

### ReH12N3Cl4O3
Space group P6_3mc (No. 186), 46 atoms in the conventional cell
Cell: a = 8.981 Å, c = 7.660 Å
Re ×2 at 0.6667 0.3333 0.0005
H ×6 at 0.2106 0.1053 0.5236
H ×6 at 0.4204 0.2102 0.5617
H ×12 at 0.3444 0.2652 0.3890
N ×6 at 0.3301 0.1651 0.4647
Cl ×6 at 0.5463 0.4537 0.7758
Cl ×2 at 0.0000 0.0000 0.2076
O ×6 at 0.4658 0.2329 0.0931
Volume 267.6 Å³ per formula unit, formation energy -423 kcal/mol

---

### RhH16N5Cl2O8
Space group P2_12_12_1 (No. 19), 128 atoms in the conventional cell
Cell: a = 8.007 Å, b = 10.015 Å, c = 14.849 Å
H ×4 at 0.7195 0.3696 0.9765
H ×4 at 0.8092 0.2378 0.9351
H ×4 at 0.8593 0.2904 0.0356
H ×4 at 0.1139 0.6019 0.0484
H ×4 at 0.9208 0.6409 0.0242
H ×4 at 0.9612 0.5121 0.0873
H ×4 at 0.2005 0.6543 0.8881
H ×4 at 0.3218 0.5241 0.8938
H ×4 at 0.2215 0.5569 0.8017
H ×4 at 0.1461 0.2550 0.8171
H ×4 at 0.9420 0.2507 0.8041
H ×4 at 0.0520 0.3657 0.7527
H ×4 at 0.8146 0.6529 0.8628
H ×4 at 0.8495 0.5580 0.7757
H ×4 at 0.7082 0.5172 0.8475
H ×4 at 0.1460 0.3599 0.9723
Rh ×4 at 0.0163 0.4410 0.9198
N ×4 at 0.8310 0.3212 0.9723
N ×4 at 0.0006 0.5630 0.0320
N ×4 at 0.2100 0.5567 0.8699
N ×4 at 0.0420 0.3124 0.8108
N ×4 at 0.8252 0.5562 0.8429
Cl ×4 at 0.0004 0.4295 0.5730
Cl ×4 at 0.9844 0.7584 0.2815
O ×4 at 0.1386 0.3382 0.5616
O ×4 at 0.9929 0.5189 0.4973
O ×4 at 0.0248 0.5060 0.6545
O ×4 at 0.8478 0.3546 0.5797
O ×4 at 0.1748 0.3151 0.1929
O ×4 at 0.8842 0.3318 0.1724
O ×4 at 0.9916 0.6209 0.3087
O ×4 at 0.9927 0.2697 0.3138
Volume 297.7 Å³ per formula unit, formation energy -258 kcal/mol

---

### RhH16N5Cl6O3
Space group R32 (No. 155), 93 atoms in the conventional cell
Cell: a = 6.837 Å, c = 24.605 Å
H ×6 at 0.6667 0.3333 0.9967
H ×18 at 0.6680 0.1911 0.7242
H ×6 at 0.3333 0.6667 0.7928
H ×18 at 0.9086 0.8364 0.8191
Rh ×3 at 0.0000 0.0000 0.0000
N ×6 at 0.6667 0.3333 0.7115
N ×6 at 0.0000 0.0000 0.8322
N ×3 at 0.6667 0.3333 0.8333
Cl ×18 at 0.6511 0.8315 0.7235
O ×9 at 0.6667 0.5162 0.8333
Volume 332.0 Å³ per formula unit, formation energy -452 kcal/mol

---

### RuH13N5Cl2O2
Space group C2/m (No. 12), 92 atoms in the conventional cell
Cell: a = 10.999 Å, b = 7.470 Å, c = 10.850 Å, β = 107.13 °
H ×4 at 0.3806 0.5000 0.1795
H ×8 at 0.7452 0.2877 0.1307
H ×8 at 0.1152 0.8510 0.0208
H ×8 at 0.1073 0.6868 0.1206
H ×8 at 0.0480 0.6825 0.3075
H ×8 at 0.9716 0.8413 0.3601
H ×8 at 0.1196 0.7961 0.4420
Ru ×4 at 0.6168 0.5000 0.2408
N ×4 at 0.7716 0.5000 0.3430
N ×8 at 0.1500 0.8065 0.1142
N ×8 at 0.0584 0.8049 0.3514
Cl ×4 at 0.9307 0.5000 0.1394
Cl ×4 at 0.2929 0.5000 0.3601
O ×4 at 0.8703 0.5000 0.4187
O ×4 at 0.4398 0.5000 0.1287
Volume 213.0 Å³ per formula unit, formation energy -286 kcal/mol

---

### RuH17N6ClO3
Space group Cmc2_1 (No. 36), 112 atoms in the conventional cell
Cell: a = 7.147 Å, b = 19.882 Å, c = 6.850 Å
H ×8 at 0.6644 0.1293 0.8207
H ×8 at 0.8028 0.0821 0.6854
H ×8 at 0.6800 0.3331 0.8063
H ×8 at 0.8355 0.3724 0.6689
H ×8 at 0.8228 0.1642 0.6773
H ×8 at 0.6154 0.2492 0.5538
H ×4 at 0.0000 0.2483 0.8468
H ×8 at 0.6915 0.4157 0.8082
H ×8 at 0.6110 0.0295 0.9951
Ru ×4 at 0.0000 0.1224 0.9940
N ×8 at 0.7025 0.3742 0.7207
N ×8 at 0.7966 0.1248 0.7681
N ×4 at 0.0000 0.2315 0.9877
N ×4 at 0.0000 0.0260 0.9945
Cl ×4 at 0.0000 0.2530 0.4972
O ×8 at 0.8492 0.0086 0.4937
O ×4 at 0.5000 0.0579 0.9960
Volume 243.4 Å³ per formula unit, formation energy -326 kcal/mol

---

### RuHN6Cl3O
Space group Pna2_1 (No. 33), 48 atoms in the conventional cell
Cell: a = 9.448 Å, b = 9.834 Å, c = 9.716 Å
H ×4 at 0.3475 0.9067 0.3495
Ru ×4 at 0.2848 0.6147 0.9133
N ×4 at 0.2430 0.4604 0.8264
N ×4 at 0.0880 0.1082 0.6998
N ×4 at 0.1560 0.6803 0.0059
N ×4 at 0.0758 0.0776 0.5660
N ×4 at 0.4719 0.1843 0.9344
N ×4 at 0.3691 0.7306 0.7915
Cl ×4 at 0.0798 0.9983 0.0258
Cl ×4 at 0.3568 0.8996 0.7897
Cl ×4 at 0.1472 0.7069 0.5490
O ×4 at 0.3012 0.6625 0.2321
Volume 225.7 Å³ per formula unit, formation energy 259 kcal/mol

---

### RuH12N4SCl2O2
Space group Pnma (No. 62), 88 atoms in the conventional cell
Cell: a = 13.887 Å, b = 7.209 Å, c = 9.220 Å
H ×8 at 0.0210 0.0642 0.6598
H ×8 at 0.0482 0.9920 0.2043
H ×8 at 0.0628 0.0927 0.3632
H ×8 at 0.1345 0.0383 0.9395
H ×8 at 0.2001 0.4505 0.7936
H ×8 at 0.2310 0.5914 0.9262
Ru ×4 at 0.0854 0.7500 0.7795
S ×4 at 0.1670 0.7500 0.5905
N ×8 at 0.0127 0.0451 0.2915
N ×8 at 0.1739 0.5401 0.8693
Cl ×4 at 0.0043 0.7500 0.0096
Cl ×4 at 0.1512 0.2500 0.5654
O ×4 at 0.1307 0.7500 0.4433
O ×4 at 0.2287 0.2500 0.1011
Volume 230.8 Å³ per formula unit, formation energy -308 kcal/mol